## Polymorphs of KSO4 (calculated, machine-learned potential, ±0.9 kcal/mol)

1) P-1, 88.0 Å³ per formula unit, energy above the lowest 0.0 kcal/mol
   K: 10 O at 2.70–3.45 Å
   S: 4 O at 1.43–1.66 Å
   O: 1 S at 1.43–1.66 Å, 2 to 3 K at 2.70–3.45 Å, 0 to 1 O at 1.47 Å
2) Pbca, 101.8 Å³ per formula unit, energy above the lowest 20.0 kcal/mol
   K: 8 to 9 O at 2.63–3.22 Å
   S: 4 O at 1.44–1.51 Å
   O: 1 S at 1.44–1.51 Å, 2 to 3 K at 2.63–3.22 Å

---

## Lowest-energy products of mixtures of solids, 0 K

K2S + Al: no products of lower energy found
BeCl2 + Eu -> Be + EuCl2   -3.37 ± 0.08 eV
NdF3 + TbF3: no products of lower energy found
BiCl3 + EuCl3: no products of lower energy found
La2Se3 + 2 Ti -> 2 LaSe + Ti2Se   -0.19 ± 0.3 eV
9 SnF4 + 2 W -> 3 Sn3F8 + 2 WF6   -4.65 ± 0.8 eV
BeO + HfO2: no products of lower energy found
2 EuN + 7 Mg -> 2 Mg2Eu + Mg3N2   -0.41 ± 0.9 eV
Sm2Te3 + Er2Te3: no products of lower energy found
ThF4 + XeF2: no products of lower energy found

---

## Polymorphs of KMg14Si (±10 kJ/mol)

a) P-6m2, 375.5 Å³ per formula unit, energy above the lowest 29.1 kJ/mol
   K: 12 Mg at 3.22–3.38 Å
   Mg: 10 to 12 Mg at 3.05–3.38 Å, 0 to 2 K at 3.22–3.38 Å, 0 to 1 Si at 3.02 Å
   Si: 6 Mg at 3.02 Å

b) Amm2, 375.7 Å³ per formula unit, energy above the lowest 0.0 kJ/mol
   K: 2 Si at 3.22 Å, 14 Mg at 3.25–4.24 Å
   Mg: 8 to 12 Mg at 3.06–3.41 Å, 0 to 1 Si at 2.81–3.12 Å, 0 to 2 K at 3.25–4.24 Å
   Si: 8 Mg at 2.81–3.12 Å, 2 K at 3.22 Å